# Relaxed crystal structures (computed, from a machine-learned potential, ±0.03 eV/atom)

La2Hf2SiS5O24
Space group P1 (No. 1), 102 atoms in the conventional cell
Cell: a = 8.965 Å, b = 9.143 Å, c = 22.025 Å, α = 88.08 °, β = 87.27 °, γ = 60.99 °
La: neighbours 6 to 8 O at 2.14–2.95 Å
Hf: neighbours 6 O at 1.89–2.29 Å
Si: neighbours 4 O at 1.59–1.64 Å
S: neighbours 4 O at 1.44–1.51 Å
O: neighbours 0 to 1 S at 1.44–1.51 Å, 0 to 2 La at 2.14–2.95 Å, 0 to 1 Hf at 1.89–2.29 Å, 0 to 1 Si at 1.59–1.64 Å
Volume 525.6 Å³ per formula unit, formation energy -2.485 eV/atom

AgLaO2
Space group P6_3/mmc (No. 194), 8 atoms in the conventional cell
Cell: a = 3.803 Å, c = 12.302 Å
La ×2 at 0.0000 0.0000 0.0000; neighbours 6 O at 2.43 Å
Ag ×2 at 0.3333 0.6667 0.2500; neighbours 2 O at 2.04 Å
O ×4 at 0.3333 0.6667 0.0845; neighbours 1 Ag at 2.04 Å, 3 La at 2.43 Å
Volume 77.0 Å³ per formula unit, formation energy -2.378 eV/atom